# Relaxed crystal structures (computed, ±0.03 eV per atom)

### Li9Cr19O48
Space group P1 (No. 1), 76 atoms in the conventional cell
Cell: a = 4.948 Å, b = 9.981 Å, c = 16.891 Å, α = 90.83 °, β = 90.36 °, γ = 90.13 °
Li: neighbours 6 O at 1.92–2.28 Å
Cr: neighbours 4 to 6 O at 1.60–2.03 Å
O: neighbours 1 to 3 Cr at 1.60–2.03 Å, 0 to 2 Li at 1.92–2.28 Å
Volume 834.1 Å³ per formula unit, formation energy -148.30 eV per formula unit

### LiCrO2
Space group P6_3mc (No. 186), 8 atoms in the conventional cell
Cell: a = 2.874 Å, c = 9.763 Å
Li ×2 at 0.3333 0.6667 0.7401; neighbours 6 O at 2.07–2.20 Å
Cr ×2 at 0.3333 0.6667 0.9996; neighbours 6 O at 1.98 Å
O ×2 at 0.0000 0.0000 0.1125; neighbours 3 Cr at 1.99 Å, 3 Li at 2.07 Å
O ×2 at 0.3333 0.6667 0.3882; neighbours 3 Cr at 1.98 Å, 3 Li at 2.20 Å
Volume 34.9 Å³ per formula unit, formation energy -9.50 eV per formula unit
Same arrangement of atoms: LiVO2, LiCoO2, LiFeO2

### Li4CrO4
Space group Cmcm (No. 63), 36 atoms in the conventional cell
Cell: a = 7.784 Å, b = 7.298 Å, c = 6.042 Å
Li ×8 at 0.6604 0.5000 0.0000; neighbours 4 O at 1.89–1.94 Å
Li ×8 at 0.8523 0.2735 0.2500; neighbours 4 O at 1.96–2.11 Å
Cr ×4 at 0.0000 0.3400 0.7500; neighbours 4 O at 1.78 Å
O ×8 at 0.8030 0.4628 0.7500; neighbours 1 Cr at 1.78 Å, 4 Li at 1.89–2.11 Å
O ×8 at 0.0000 0.2039 0.9950; neighbours 1 Cr at 1.78 Å, 4 Li at 1.94–1.99 Å
Volume 85.8 Å³ per formula unit, formation energy -19.53 eV per formula unit

### LiCrO2
Space group I4_1/amd (No. 141), 16 atoms in the conventional cell, origin choice 2
Cell: a = 3.979 Å, c = 8.513 Å
Li ×4 at 0.0000 0.2500 0.3750; neighbours 6 O at 1.99–2.28 Å
Cr ×4 at 0.0000 0.7500 0.1250; neighbours 6 O at 1.98 Å
O ×8 at 0.5000 0.7500 0.1423; neighbours 3 Cr at 1.98 Å, 3 Li at 1.99–2.28 Å
Volume 33.7 Å³ per formula unit, formation energy -9.50 eV per formula unit
Same arrangement of atoms: LiSmSe2, LiGdSe2, LiYSe2, MgTaN2

### Li2CrO4
Space group Pmn2_1 (No. 31), 14 atoms in the conventional cell
Cell: a = 6.654 Å, b = 5.193 Å, c = 5.044 Å
Li ×4 at 0.2515 0.3221 0.9941; neighbours 4 O at 1.94–1.97 Å
Cr ×2 at 0.5000 0.8171 0.0013; neighbours 4 O at 1.65 Å
O ×2 at 0.5000 0.1277 0.9323; neighbours 1 Cr at 1.65 Å, 2 Li at 1.96 Å
O ×2 at 0.5000 0.7726 0.3250; neighbours 1 Cr at 1.65 Å, 2 Li at 1.94 Å
O ×4 at 0.2983 0.6788 0.8766; neighbours 1 Cr at 1.65 Å, 2 Li at 1.96 Å
Volume 87.1 Å³ per formula unit, formation energy -14.31 eV per formula unit

### Li3CrO4
Space group Pmn2_1 (No. 31), 16 atoms in the conventional cell
Cell: a = 6.276 Å, b = 5.362 Å, c = 4.917 Å
Li ×2 at 0.0000 0.1587 0.4899; neighbours 4 O at 1.96 Å
Li ×4 at 0.2470 0.3345 0.9908; neighbours 4 O at 1.92–1.98 Å
Cr ×2 at 0.0000 0.8297 0.9989; neighbours 4 O at 1.70 Å
O ×2 at 0.0000 0.1311 0.8879; neighbours 1 Cr at 1.71 Å, 3 Li at 1.96 Å
O ×2 at 0.0000 0.8179 0.3448; neighbours 1 Cr at 1.70 Å, 3 Li at 1.92–1.96 Å
O ×4 at 0.2269 0.6859 0.8909; neighbours 1 Cr at 1.70 Å, 3 Li at 1.95–1.98 Å
Volume 82.7 Å³ per formula unit, formation energy -17.38 eV per formula unit

### Li2Cr3O6
Space group C2 (No. 5), 44 atoms in the conventional cell
Cell: a = 4.989 Å, b = 8.621 Å, c = 9.919 Å, β = 95.90 °
Li ×4 at 0.8760 0.9265 0.2389; neighbours 5 O at 2.00–2.17 Å
Li ×4 at 0.3660 0.7673 0.2391; neighbours 5 O at 2.01–2.17 Å
Cr ×2 at 0.5000 0.5154 0.5000; neighbours 6 O at 1.95–1.98 Å
Cr ×2 at 0.5000 0.9452 0.0000; neighbours 6 O at 1.94–1.98 Å
Cr ×2 at 0.5000 0.1795 0.5000; neighbours 6 O at 1.97–2.00 Å
Cr ×2 at 0.5000 0.6082 0.0000; neighbours 6 O at 1.93–1.98 Å
Cr ×2 at 0.5000 0.2721 0.0000; neighbours 6 O at 1.94–1.98 Å
Cr ×2 at 0.5000 0.8515 0.5000; neighbours 6 O at 1.88–1.97 Å
O ×4 at 0.1834 0.9375 0.1047; neighbours 3 Cr at 1.94–1.98 Å, 2 Li at 2.12 Å
O ×4 at 0.3528 0.0057 0.6038; neighbours 3 Cr at 1.88–2.00 Å, 1 Li at 2.14 Å
O ×4 at 0.6372 0.6880 0.3982; neighbours 3 Cr at 1.90–1.98 Å, 1 Li at 2.09 Å
O ×4 at 0.3019 0.1089 0.8925; neighbours 3 Cr at 1.93–1.97 Å, 2 Li at 2.01–2.17 Å
O ×4 at 0.3543 0.3462 0.6066; neighbours 3 Cr at 1.97–1.98 Å, 2 Li at 2.05–2.09 Å
O ×4 at 0.3156 0.7799 0.8944; neighbours 3 Cr at 1.94–1.98 Å, 2 Li at 2.00–2.17 Å
Volume 106.1 Å³ per formula unit, formation energy -24.60 eV per formula unit

### Li2Cr2O7
Space group P2_1/c (No. 14), 44 atoms in the conventional cell
Cell: a = 6.536 Å, b = 8.266 Å, c = 9.400 Å, β = 99.85 °
Li ×4 at 0.6452 0.6207 0.4679; neighbours 6 O at 2.06–2.11 Å
Li ×4 at 0.8172 0.6183 0.1925; neighbours 6 O at 2.09–2.34 Å
Cr ×4 at 0.6852 0.9843 0.3150; neighbours 4 O at 1.61–1.80 Å
Cr ×4 at 0.8516 0.2471 0.0290; neighbours 4 O at 1.60–1.80 Å
O ×4 at 0.5246 0.5842 0.2482; neighbours 1 Cr at 1.62 Å, 2 Li at 2.09–2.10 Å
O ×4 at 0.6521 0.3718 0.4851; neighbours 1 Cr at 1.63 Å, 2 Li at 2.06 Å
O ×4 at 0.6515 0.8758 0.4517; neighbours 1 Cr at 1.61 Å, 2 Li at 2.11–2.34 Å
O ×4 at 0.7562 0.8717 0.1905; neighbours 1 Cr at 1.62 Å, 2 Li at 2.09–2.13 Å
O ×4 at 0.8078 0.3699 0.1519; neighbours 1 Cr at 1.60 Å, 1 Li at 2.09 Å
O ×4 at 0.8887 0.1272 0.3788; neighbours 2 Cr at 1.80 Å, 1 Li at 2.14 Å
O ×4 at 0.9413 0.6421 0.4120; neighbours 1 Cr at 1.62 Å, 2 Li at 2.09 Å
Volume 125.1 Å³ per formula unit, formation energy -20.79 eV per formula unit